Relaxed crystal structures (calculated, ±0.05 eV per atom)

Lu3BC3
Space group Cmcm (No. 63), 28 atoms in the conventional cell
Cell: a = 4.960 Å, b = 4.987 Å, c = 15.689 Å
Lu ×8 at 0.5000 0.9135 0.8960
Lu ×4 at 0.5000 0.5911 0.2500
B ×4 at 0.5000 0.5000 0.0000
C ×8 at 0.5000 0.4023 0.9127
C ×4 at 0.5000 0.9012 0.7500
Volume 97.0 Å³ per formula unit, formation energy -4.38 eV per formula unit

LuNi2B2C
Space group I4/mmm (No. 139), 12 atoms in the conventional cell
Cell: a = 3.455 Å, c = 10.559 Å
Lu ×2 at 0.5000 0.5000 0.5000
Ni ×4 at 0.0000 0.5000 0.2500
B ×4 at 0.0000 0.0000 0.3600
C ×2 at 0.5000 0.5000 0.0000
Volume 63.0 Å³ per formula unit, formation energy -3.16 eV per formula unit
Same arrangement of atoms: TbNi2B2C, TmCo2B2C, HoNi2B2C, GdNi2B2C